Crystal structure (calculated, ±0.7 kcal/mol per atom)

Ca2FeWO6
Space group R3 (No. 146), 30 atoms in the conventional cell
Cell: a = 5.544 Å, c = 13.178 Å
Ca ×3 at 0.3333 0.6667 0.4239; neighbours 9 O at 2.32–2.85 Å
Ca ×3 at 0.3333 0.6667 0.9253; neighbours 9 O at 2.33–2.93 Å
Fe ×3 at 0.3333 0.6667 0.1815; neighbours 6 O at 2.06–2.09 Å
W ×3 at 0.0000 0.0000 0.0161; neighbours 6 O at 1.90–1.93 Å
O ×9 at 0.4274 0.0165 0.2698; neighbours 1 W at 1.90 Å, 1 Fe at 2.09 Å, 3 Ca at 2.33–2.85 Å
O ×9 at 0.2386 0.3100 0.1021; neighbours 1 W at 1.93 Å, 1 Fe at 2.06 Å, 3 Ca at 2.32–2.93 Å
Volume 116.9 Å³ per formula unit, formation energy -612 kcal/mol